Crystal structure (calculated, machine-learned potential, ±1.5 kcal/mol per atom)

### ThFe2Co3
Space group Cmmm (No. 65), 12 atoms in the conventional cell
Cell: a = 4.996 Å, b = 8.705 Å, c = 4.043 Å
Th ×2 at 0.5000 0.0000 0.0000; neighbours 10 Co at 2.82–3.21 Å, 8 Fe at 3.22 Å, 8 Th at 4.04–5.02 Å
Fe ×4 at 0.2500 0.2500 0.5000; neighbours 6 Co at 2.46–2.51 Å, 2 Fe at 2.50 Å, 4 Th at 3.22 Å
Co ×2 at 0.0000 0.0000 0.5000; neighbours 4 Fe at 2.51 Å, 4 Co at 2.54 Å, 4 Th at 3.21 Å
Co ×4 at 0.5000 0.3238 0.0000; neighbours 4 Fe at 2.46 Å, 5 Co at 2.54–3.07 Å, 3 Th at 2.82–2.93 Å
Volume 87.9 Å³ per formula unit, formation energy -15 kcal/mol